Relaxed crystal structures (computed, from a machine-learned potential, ±0.05 eV/atom)

Nd4Te3N2
Space group Pnma (No. 62), 36 atoms in the conventional cell
Cell: a = 7.261 Å, b = 11.492 Å, c = 11.262 Å
Nd ×8 at 0.6489 0.5507 0.3904
Nd ×4 at 0.9098 0.2500 0.1592
Nd ×4 at 0.2227 0.7500 0.4707
Te ×8 at 0.5667 0.4224 0.1360
Te ×4 at 0.5836 0.2500 0.7726
N ×8 at 0.9448 0.8783 0.9668
Volume 234.9 Å³ per formula unit, formation energy −1.756 eV/atom

Na5H4BrO4
Space group Pnma (No. 62), 112 atoms in the conventional cell
Cell: a = 11.638 Å, b = 18.462 Å, c = 6.414 Å
Na ×4 at 0.5000 0.5000 0.5000
Na ×4 at 0.9844 0.7500 0.1481
Na ×4 at 0.9499 0.7500 0.6102
Na ×4 at 0.6886 0.7500 0.0351
Na ×8 at 0.8475 0.6252 0.3656
Na ×8 at 0.7351 0.5037 0.1227
Na ×8 at 0.6024 0.6245 0.7391
H ×4 at 0.6835 0.7500 0.6364
H ×4 at 0.7318 0.7500 0.3902
H ×8 at 0.6278 0.6155 0.3488
H ×8 at 0.5632 0.6168 0.1077
H ×8 at 0.9764 0.5092 0.3776
Br ×8 at 0.8495 0.6309 0.8750
O ×4 at 0.6018 0.7500 0.6564
O ×4 at 0.8091 0.7500 0.3379
O ×8 at 0.6612 0.5726 0.4086
O ×8 at 0.5409 0.6664 0.0902
O ×8 at 0.8982 0.4996 0.3391
Volume 172.3 Å³ per formula unit, formation energy −1.562 eV/atom

Na10Ca4Y4Si3S9O48
Space group P1 (No. 1), 234 atoms in the conventional cell
Cell: a = 9.161 Å, b = 15.543 Å, c = 22.290 Å, α = 89.84 °, β = 89.85 °, γ = 89.48 °
Na: neighbours 5 to 9 O at 2.13–3.04 Å
Ca: neighbours 6 to 8 O at 2.14–2.99 Å
Y: neighbours 6 to 8 O at 2.07–3.18 Å
Si: neighbours 4 O at 1.60–1.67 Å
S: neighbours 4 O at 1.45–1.51 Å
O: neighbours 0 to 1 S at 1.45–1.51 Å, 0 to 3 Na at 2.13–3.04 Å, 0 to 1 Ca at 2.14–2.99 Å, 0 to 1 Y at 2.07–3.18 Å, 0 to 1 Si at 1.60–1.67 Å
Volume 1057.9 Å³ per formula unit, formation energy −2.523 eV/atom

SrNiV5O11
Space group P6_3/mmc (No. 194), 36 atoms in the conventional cell
Cell: a = 5.738 Å, c = 13.122 Å
Sr ×2 at 0.6667 0.3333 0.2500
V ×6 at 0.0000 0.5000 0.5000
V ×4 at 0.0000 0.0000 0.6513
Ni ×2 at 0.6667 0.3333 0.7500
O ×4 at 0.6667 0.3333 0.5833
O ×12 at 0.3438 0.1719 0.0812
O ×6 at 0.2891 0.1445 0.7500
Volume 187.1 Å³ per formula unit, formation energy −2.493 eV/atom


Relaxed crystal structures (±1.2 kcal/mol per atom)

ErZn5
Space group P6_3/mmc (No. 194), 36 atoms in the conventional cell
Cell: a = 8.818 Å, c = 8.968 Å
Er ×6 at 0.1890 0.3779 0.2500; neighbours 16 Zn at 3.04–3.65 Å, 2 Er at 3.82 Å
Zn ×2 at 0.0000 0.0000 0.0000; neighbours 6 Zn at 2.59 Å, 6 Er at 3.65 Å
Zn ×4 at 0.3333 0.6667 0.0170; neighbours 9 Zn at 2.55–2.83 Å, 3 Er at 3.04 Å
Zn ×6 at 0.5000 0.0000 0.0000; neighbours 8 Zn at 2.47–2.72 Å, 4 Er at 3.28 Å
Zn ×6 at 0.5677 0.1355 0.2500; neighbours 10 Zn at 2.47–2.83 Å, 2 Er at 3.13 Å
Zn ×12 at 0.8395 0.6789 0.0926; neighbours 9 Zn at 2.59–2.96 Å, 3 Er at 3.04–3.10 Å
Volume 100.7 Å³ per formula unit, formation energy -38 kcal/mol

YbGdZn2
Space group Fm-3m (No. 225), 16 atoms in the conventional cell
Cell: a = 7.179 Å
Yb ×4 at 0.0000 0.5000 0.0000; neighbours 8 Zn at 3.11 Å, 6 Gd at 3.59 Å
Gd ×4 at 0.0000 0.0000 0.0000; neighbours 8 Zn at 3.11 Å, 6 Yb at 3.59 Å
Zn ×8 at 0.2500 0.7500 0.2500; neighbours 4 Gd at 3.11 Å, 4 Yb at 3.11 Å
Volume 92.5 Å³ per formula unit, formation energy -26 kcal/mol

CsHgN3O6
Space group R3 (No. 146), 33 atoms in the conventional cell
Cell: a = 7.732 Å, c = 9.392 Å
Cs ×3 at 0.0000 0.0000 0.0048; neighbours 12 O at 3.12–3.32 Å
Hg ×3 at 0.0000 0.0000 0.4661; neighbours 6 O at 2.47–2.65 Å
N ×9 at 0.2786 0.1215 0.6438; neighbours 2 O at 1.24–1.25 Å
O ×9 at 0.7624 0.7714 0.2866; neighbours 1 N at 1.25 Å, 1 Hg at 2.47 Å, 2 Cs at 3.12–3.20 Å
O ×9 at 0.2708 0.3772 0.4129; neighbours 1 N at 1.24 Å, 1 Hg at 2.65 Å, 2 Cs at 3.17–3.32 Å
Volume 162.1 Å³ per formula unit, formation energy -134 kcal/mol

KMg3Si4O12
Space group C2/m (No. 12), 40 atoms in the conventional cell
Cell: a = 5.187 Å, b = 9.149 Å, c = 10.018 Å, β = 98.96 °
K ×2 at 0.5000 0.5000 0.5000; neighbours 12 O at 3.04–3.10 Å
Mg ×4 at 0.5000 0.3340 0.0000; neighbours 6 O at 1.96–2.12 Å
Mg ×2 at 0.0000 0.5000 0.0000; neighbours 6 O at 2.05–2.08 Å
Si ×8 at 0.4268 0.1667 0.2747; neighbours 4 O at 1.59–1.64 Å
O ×4 at 0.9503 0.5000 0.3358; neighbours 2 Si at 1.64 Å, 2 K at 3.06 Å
O ×4 at 0.8776 0.0000 0.0973; neighbours 3 Mg at 1.96–2.05 Å
O ×8 at 0.1948 0.2482 0.3397; neighbours 2 Si at 1.63 Å, 2 K at 3.04–3.10 Å
O ×8 at 0.3804 0.1696 0.1145; neighbours 1 Si at 1.59 Å, 3 Mg at 2.05–2.12 Å
Volume 234.8 Å³ per formula unit, formation energy -1386 kcal/mol

Rb2Ge2O5
Space group C2/c (No. 15), 72 atoms in the conventional cell
Cell: a = 10.557 Å, b = 8.651 Å, c = 14.710 Å, β = 91.99 °
Rb ×8 at 0.1533 0.0972 0.5620; neighbours 5 O at 2.71–2.96 Å
Rb ×8 at 0.4147 0.0983 0.8951; neighbours 7 O at 2.76–3.49 Å
Ge ×8 at 0.1481 0.9072 0.7815; neighbours 4 O at 1.68–1.78 Å
Ge ×8 at 0.3903 0.7799 0.6776; neighbours 4 O at 1.69–1.79 Å
O ×8 at 0.1338 0.1071 0.7625; neighbours 2 Ge at 1.76 Å, 2 Rb at 2.96–3.49 Å
O ×8 at 0.2386 0.8650 0.6851; neighbours 2 Ge at 1.77 Å, 2 Rb at 2.83–3.03 Å
O ×8 at 0.7941 0.8547 0.6151; neighbours 1 Ge at 1.68 Å, 3 Rb at 2.71–3.05 Å
O ×8 at 0.4352 0.7812 0.5686; neighbours 1 Ge at 1.69 Å, 3 Rb at 2.76–3.20 Å
O ×4 at 0.5000 0.8839 0.7500; neighbours 2 Ge at 1.79 Å, 2 Rb at 2.99 Å
O ×4 at 0.5000 0.3209 0.7500; neighbours 2 Ge at 1.78 Å, 2 Rb at 3.03 Å
Volume 167.8 Å³ per formula unit, formation energy -421 kcal/mol

BaCo4O7
Space group P31c (No. 159), 24 atoms in the conventional cell
Cell: a = 6.414 Å, c = 9.903 Å
Ba ×2 at 0.6667 0.3333 0.5132; neighbours 9 O at 2.61–3.19 Å
Co ×6 at 0.8571 0.2003 0.1910; neighbours 4 O at 1.80–2.02 Å
Co ×2 at 0.0000 0.0000 0.4467; neighbours 4 O at 1.81–1.90 Å
O ×6 at 0.9561 0.2360 0.0154; neighbours 2 Co at 1.81–1.83 Å, 1 Ba at 2.61 Å
O ×2 at 0.0000 0.0000 0.7547; neighbours 4 Co at 1.90–2.02 Å
O ×6 at 0.4847 0.4539 0.2402; neighbours 2 Co at 1.80–1.84 Å, 2 Ba at 3.03–3.19 Å
Volume 176.4 Å³ per formula unit, formation energy -370 kcal/mol